## Crystal structure (calculated, ±3 kJ/mol per atom)

Na3CaFe4Si8O24
Space group P1 (No. 1), 40 atoms in the conventional cell
Cell: a = 7.245 Å, b = 7.254 Å, c = 10.442 Å, α = 103.05 °, β = 106.44 °, γ = 105.33 °
Na ×1 at 0.5881 0.7080 0.8787
Na ×1 at 0.0848 0.7139 0.3724
Na ×1 at 0.4222 0.2903 0.1257
Ca ×1 at 0.9045 0.2872 0.6224
Fe ×1 at 0.9734 0.0975 0.8819
Fe ×1 at 0.5182 0.8948 0.6236
Fe ×1 at 0.4786 0.1027 0.3676
Fe ×1 at 0.0306 0.9029 0.1281
Si ×1 at 0.6100 0.7364 0.4078
Si ×1 at 0.4188 0.7936 0.1548
Si ×1 at 0.1120 0.7400 0.9082
Si ×1 at 0.0842 0.2056 0.3406
Si ×1 at 0.9178 0.8024 0.6576
Si ×1 at 0.8875 0.2635 0.0943
Si ×1 at 0.5771 0.2013 0.8434
Si ×1 at 0.3938 0.2594 0.5936
O ×1 at 0.7438 0.8095 0.7271
O ×1 at 0.6773 0.9796 0.4816
O ×1 at 0.5420 0.6622 0.2352
O ×1 at 0.0686 0.3438 0.0367
O ×1 at 0.2385 0.7995 0.2183
O ×1 at 0.0480 0.0430 0.7110
O ×1 at 0.3170 0.6851 0.9802
O ×1 at 0.1811 0.3070 0.5160
O ×1 at 0.4463 0.9628 0.7899
O ×1 at 0.1727 0.9836 0.9725
O ×1 at 0.4256 0.6558 0.4622
O ×1 at 0.0406 0.6648 0.7328
O ×1 at 0.9551 0.3383 0.2673
O ×1 at 0.5860 0.3443 0.5491
O ×1 at 0.8338 0.0203 0.0254
O ×1 at 0.5549 0.0270 0.2010
O ×1 at 0.8211 0.6899 0.4855
O ×1 at 0.6768 0.3074 0.0161
O ×1 at 0.9504 0.9676 0.2900
O ×1 at 0.7563 0.1961 0.7765
O ×1 at 0.9251 0.6619 0.9599
O ×1 at 0.4539 0.3343 0.7669
O ×1 at 0.3306 0.0165 0.5298
O ×1 at 0.2531 0.2003 0.2682
Volume 480.0 Å³ per formula unit, formation energy -9836 kJ/mol

---

## Crystal structure (±0.007 eV/atom)

Co
Space group P4_2/mnm (No. 136), 28 atoms in the conventional cell
Cell: a = 8.351 Å, c = 4.520 Å
Co ×4 at 0.0945 0.9055 0.5000; neighbours 13 Co at 2.23–2.77 Å
Co ×8 at 0.3633 0.9736 0.5000; neighbours 14 Co at 2.32–2.79 Å
Co ×8 at 0.4496 0.2559 0.5000; neighbours 11 Co at 2.29–2.61 Å
Co ×8 at 0.3080 0.6920 0.2482; neighbours 13 Co at 2.24–2.77 Å
Volume 11.3 Å³ per formula unit, formation energy 0.127 eV/atom